Crystal structures of Tl9SbTe6 (calculated, from a machine-learned potential, ±7 meV/atom)

1) P1, 495.9 Å³ per formula unit, energy above the lowest 1 meV/atom
   Tl: 2 to 6 Te at 3.14–3.54 Å, 0 to 4 Tl at 3.40–3.62 Å
   Sb: 5 to 6 Te at 2.82–3.30 Å
   Te: 0 to 1 Sb at 2.82–3.30 Å, 0 to 10 Tl at 3.14–3.54 Å

2) P4/n, 494.1 Å³ per formula unit, energy above the lowest 1 meV/atom
   Tl: 3 to 6 Te at 3.14–3.54 Å, 0 to 4 Tl at 3.42–3.62 Å
   Sb: 5 to 6 Te at 2.91–3.21 Å
   Te: 0 to 1 Sb at 2.91–3.21 Å, 0 to 10 Tl at 3.14–3.54 Å

3) I4, 494.7 Å³ per formula unit, energy above the lowest 0 meV/atom
   Tl: 4 to 6 Te at 3.14–3.53 Å, 0 to 3 Tl at 3.44–3.50 Å
   Sb: 6 Te at 2.92–3.30 Å
   Te: 1 Sb at 2.92–3.30 Å, 1 to 9 Tl at 3.14–3.53 Å


Crystal structures of TlAgCl3 (±0.8 kcal/mol)

a) Pm-3m, 124.2 Å³ per formula unit, relative energy 0.3 kcal/mol
   Tl: 12 Cl at 3.53 Å
   Ag: 6 Cl at 2.49 Å
   Cl: 2 Ag at 2.49 Å, 4 Tl at 3.53 Å
b) R3c, 124.0 Å³ per formula unit, relative energy 0.2 kcal/mol
   Tl: 9 Cl at 3.35–3.54 Å
   Ag: 6 Cl at 2.49 Å
   Cl: 2 Ag at 2.49 Å, 3 Tl at 3.35–3.54 Å
c) P-1, 126.0 Å³ per formula unit, relative energy 0.0 kcal/mol
   Tl: 7 Cl at 3.26–3.53 Å
   Ag: 6 Cl at 2.40–2.73 Å
   Ag: 6 Cl at 2.40–2.63 Å
   Cl: 2 Ag at 2.42–2.54 Å, 2 Tl at 3.35–3.50 Å
   Cl: 2 Ag at 2.40–2.63 Å, 3 Tl at 3.33–3.53 Å
   Cl: 2 Ag at 2.40–2.73 Å, 2 Tl at 3.26–3.41 Å


Crystal structures of TlAlFe2F2 (±4 kJ/mol)

a) Cm, 100.4 Å³ per formula unit, relative energy 0.0 kJ/mol; a = 9.989 Å, b = 3.027 Å, c = 6.693 Å, β = 97.3 °
   Al: 2 F at 1.73 Å
   Tl: 2 Tl at 3.03 Å
   Fe: 1 F at 2.07–2.12 Å, 2 Fe at 2.37 Å
   F: 1 Al at 1.73 Å, 1 Fe at 2.07–2.12 Å

b) Cm, 90.8 Å³ per formula unit, relative energy 60.0 kJ/mol; a = 10.129 Å, b = 5.330 Å, c = 7.900 Å, β = 121.6 °
   Al: 1 to 2 F at 1.70–1.81 Å
   Tl: 3 to 4 F at 2.66–3.02 Å
   Fe: 1 F at 1.98–2.18 Å, 2 to 3 Fe at 2.41–2.64 Å
   F: 0 to 1 Al at 1.70–1.81 Å, 1 to 2 Tl at 2.66–3.02 Å, 0 to 2 Fe at 1.98–2.18 Å

c) R-3m, 81.8 Å³ per formula unit, relative energy 96.1 kJ/mol; a = 4.634 Å, c = 13.203 Å
   Al: 2 F at 2.01 Å
   Tl: 2 Fe at 2.58 Å, 6 F at 2.68 Å
   Fe: 1 F at 2.01 Å, 1 Tl at 2.58 Å
   F: 1 Fe at 2.01 Å, 1 Al at 2.01 Å, 3 Tl at 2.68 Å

d) C2/m, 96.3 Å³ per formula unit, relative energy 111.9 kJ/mol; a = 8.426 Å, b = 5.468 Å, c = 8.532 Å, β = 101.5 °
   Al: 2 F at 1.93–2.02 Å
   Tl: 2 F at 2.96–3.00 Å
   Fe: 2 F at 2.11–2.14 Å, 2 Fe at 2.30–2.40 Å
   F: 1 Al at 1.93–2.02 Å, 2 Fe at 2.11–2.14 Å, 1 Tl at 2.96–3.00 Å